Crystal structures of K2ZrSi3O10 (calculated, ±7 meV/atom)

A) P2_1/c, 240.2 Å³ per formula unit, energy above the lowest 0 meV/atom; a = 6.549 Å, b = 11.567 Å, c = 13.173 Å, β = 105.7 °
   K: 8 to 10 O at 2.69–3.35 Å
   Zr: 6 O at 2.05–2.11 Å
   Si: 4 O at 1.60–1.65 Å
   O: 0 to 2 Si at 1.60–1.65 Å, 0 to 1 Zr at 2.05–2.11 Å, 1 to 3 K at 2.69–3.35 Å
B) P2_12_12_1, 236.8 Å³ per formula unit, energy above the lowest 1 meV/atom; a = 7.120 Å, b = 10.029 Å, c = 13.268 Å
   K: 9 to 10 O at 2.74–3.39 Å
   Zr: 6 O at 2.04–2.11 Å
   Si: 4 O at 1.60–1.65 Å
   O: 0 to 2 Si at 1.60–1.65 Å, 0 to 1 Zr at 2.04–2.11 Å, 1 to 3 K at 2.74–3.39 Å

Crystal structures of K3Ag2P5O20 (±5 kcal/mol)

a) P-1, 456.1 Å³ per formula unit, relative energy 35.3 kcal/mol; a = 7.182 Å, b = 10.357 Å, c = 13.269 Å, α = 76.2 °, β = 75.9 °, γ = 76.1 °
   K: 8 to 10 O at 2.61–3.49 Å
   Ag: 4 to 6 O at 1.99–2.65 Å
   P: 4 O at 1.46–1.63 Å
   O: 0 to 2 P at 1.46–1.63 Å, 0 to 2 Ag at 1.99–2.65 Å, 0 to 2 K at 2.61–3.49 Å, 0 to 2 O at 1.20–1.27 Å

b) P-1, 457.6 Å³ per formula unit, relative energy 0.0 kcal/mol; a = 7.142 Å, b = 10.425 Å, c = 13.463 Å, α = 103.4 °, β = 97.2 °, γ = 106.5 °
   K: 7 to 12 O at 2.60–3.54 Å
   Ag: 4 to 6 O at 2.00–2.75 Å
   P: 4 O at 1.46–1.63 Å
   O: 0 to 2 P at 1.46–1.63 Å, 0 to 2 Ag at 2.00–2.75 Å, 0 to 2 K at 2.60–3.54 Å, 0 to 1 O at 1.21 Å

Crystal structures of K3Al (±0.6 kcal/mol)

A) I4/mmm, 181.0 Å³ per formula unit, relative energy 0.0 kcal/mol; a = 5.833 Å, c = 10.643 Å
   K (0.000, 0.500, 0.250): 4 Al at 3.95 Å, 8 K at 3.95–4.12 Å
   K (0.500, 0.500, 0.000): 8 K at 3.95 Å
   Al (0.500, 0.500, 0.500): 8 K at 3.95 Å

B) Pm-3m, 184.0 Å³ per formula unit, relative energy 1.3 kcal/mol; a = 5.687 Å
   K (0.000, 0.500, 0.500): 8 K at 4.02 Å, 4 Al at 4.02 Å
   Al (0.000, 0.000, 0.000): 12 K at 4.02 Å